Lowest-energy products of mixtures of solids, 0 K (calculated, machine-learned potential)

RhCl3 + MgCl2: no products of lower energy found
Tl2O3 + 2 Sm -> 2 Tl + Sm2O3   -1409 ± 13 kJ/mol
4 RuO2 + 3 U -> 4 Ru + U3O8   -2392 ± 30 kJ/mol
GaBr3 + TcBr4: no products of lower energy found
SrF2 + Zr: no products of lower energy found
Ag2Te + OsTe2: no products of lower energy found
AlCl3 + La -> Al + LaCl3   -365 ± 10 kJ/mol
2 As2O3 + 3 Sn -> 4 As + 3 SnO2   -405 ± 20 kJ/mol
Pr2O3 + Na2O -> 2 NaPrO2   -72 ± 13 kJ/mol
NaCl + W: no products of lower energy found